## Relaxed crystal structure (calculated, machine-learned potential, ±3 kJ/mol per atom)

### Fe3As4O16
Space group Pc (No. 7), 46 atoms in the conventional cell
Cell: a = 9.610 Å, b = 4.887 Å, c = 14.718 Å, β = 112.80 °
Fe ×2 at 0.2061 0.8441 0.8739; neighbours 5 O at 1.89–2.09 Å
Fe ×2 at 0.7866 0.7313 0.1262; neighbours 5 O at 1.87–2.05 Å
Fe ×2 at 0.4983 0.3176 0.0012; neighbours 6 O at 1.89–2.16 Å
As ×2 at 0.0136 0.1993 0.1393; neighbours 4 O at 1.65–1.76 Å
As ×2 at 0.4631 0.8785 0.1158; neighbours 4 O at 1.66–1.73 Å
As ×2 at 0.5432 0.2296 0.3881; neighbours 4 O at 1.66–1.73 Å
As ×2 at 0.9803 0.3573 0.8563; neighbours 4 O at 1.66–1.76 Å
O ×2 at 0.8189 0.7239 0.2653; neighbours 1 As at 1.66 Å, 1 Fe at 1.95 Å
O ×2 at 0.6642 0.4025 0.4896; neighbours 1 As at 1.72 Å, 2 Fe at 2.01–2.16 Å
O ×2 at 0.4233 0.9645 0.2125; neighbours 1 As at 1.66 Å
O ×2 at 0.1280 0.7958 0.3455; neighbours 1 As at 1.67 Å, 1 Fe at 1.90 Å
O ×2 at 0.5778 0.7066 0.7867; neighbours 1 As at 1.68 Å
O ×2 at 0.4737 0.4599 0.6014; neighbours 1 As at 1.68 Å, 1 Fe at 1.92 Å
O ×2 at 0.0697 0.6886 0.5449; neighbours 1 O at 1.48 Å, 1 As at 1.76 Å
O ×2 at 0.1699 0.7600 0.7381; neighbours 1 As at 1.65 Å, 1 Fe at 1.93 Å
O ×2 at 0.5379 0.8957 0.4069; neighbours 1 As at 1.66 Å, 1 Fe at 1.89 Å
O ×2 at 0.6238 0.0188 0.1103; neighbours 1 As at 1.72 Å, 2 Fe at 2.05–2.16 Å
O ×2 at 0.9378 0.7632 0.4553; neighbours 1 O at 1.48 Å, 1 As at 1.76 Å
O ×2 at 0.0342 0.6831 0.8844; neighbours 1 As at 1.68 Å, 1 Fe at 1.89 Å
O ×2 at 0.9561 0.1237 0.6112; neighbours 1 As at 1.67 Å, 1 Fe at 1.87 Å
O ×2 at 0.3864 0.3887 0.3953; neighbours 1 As at 1.73 Å, 2 Fe at 1.99–2.09 Å
O ×2 at 0.3407 0.9724 0.5075; neighbours 1 As at 1.73 Å, 2 Fe at 2.09 Å
O ×2 at 0.8667 0.6342 0.6442; neighbours 1 As at 1.65 Å, 1 Fe at 1.92 Å
Volume 318.6 Å³ per formula unit, formation energy -2692 kJ/mol

* * *

## Relaxed crystal structures (±0.03 eV/atom)

FeAsO4
Space group Imma (No. 74), 72 atoms in the conventional cell
Cell: a = 10.743 Å, b = 13.445 Å, c = 6.516 Å
Fe ×4 at 0.0000 0.0000 0.5000
Fe ×8 at 0.7500 0.8637 0.2500
As ×4 at 0.5000 0.2500 0.9316
As ×8 at 0.7500 0.9266 0.7500
O ×8 at 0.3728 0.2500 0.7755
O ×8 at 0.5000 0.3555 0.0641
O ×16 at 0.2815 0.1402 0.4555
O ×16 at 0.6360 0.9844 0.2094
Volume 78.4 Å³ per formula unit, formation energy -1.553 eV/atom

Fe4As3O23
Space group Cm (No. 8), 60 atoms in the conventional cell
Cell: a = 10.705 Å, b = 11.022 Å, c = 7.703 Å, β = 93.20 °
Fe ×4 at 0.0023 0.1298 0.1417
Fe ×2 at 0.6306 0.5000 0.8838
Fe ×2 at 0.3433 0.5000 0.8506
As ×2 at 0.4986 0.5000 0.5041
As ×4 at 0.2454 0.7510 0.0091
O ×4 at 0.1282 0.2452 0.1466
O ×4 at 0.0126 0.1259 0.3818
O ×4 at 0.8806 0.2445 0.1350
O ×4 at 0.7536 0.6175 0.8978
O ×2 at 0.6247 0.5000 0.6479
O ×4 at 0.2325 0.3674 0.8754
O ×2 at 0.3666 0.5000 0.6082
O ×4 at 0.0037 0.8859 0.9007
O ×2 at 0.3910 0.5000 0.1277
O ×2 at 0.6190 0.5000 0.1295
O ×2 at 0.9995 0.5000 0.8958
O ×4 at 0.8009 0.6927 0.5027
O ×4 at 0.8960 0.6857 0.5937
O ×2 at 0.1123 0.5000 0.3645
O ×2 at 0.0026 0.5000 0.3194
Volume 453.7 Å³ per formula unit, formation energy -0.841 eV/atom

PbFe4As10O22
Space group P-1 (No. 2), 74 atoms in the conventional cell
Cell: a = 9.827 Å, b = 10.345 Å, c = 11.925 Å, α = 82.37 °, β = 66.31 °, γ = 79.86 °
Fe ×2 at 0.2140 0.4856 0.2606
Fe ×2 at 0.6676 0.2504 0.8369
Fe ×2 at 0.2442 0.0184 0.2731
Fe ×2 at 0.3984 0.2524 0.0940
As ×2 at 0.4554 0.1727 0.6963
As ×2 at 0.3773 0.2373 0.3775
As ×2 at 0.5910 0.4382 0.6009
As ×2 at 0.6013 0.4881 0.1203
As ×2 at 0.7099 0.0361 0.4735
As ×2 at 0.1369 0.4534 0.6778
As ×2 at 0.9939 0.0532 0.8266
As ×2 at 0.9276 0.3316 0.9315
As ×2 at 0.3189 0.0051 0.9621
As ×2 at 0.0277 0.2712 0.2101
Pb ×2 at 0.9917 0.2448 0.5144
O ×2 at 0.5845 0.1327 0.7699
O ×2 at 0.1910 0.3514 0.1655
O ×2 at 0.6013 0.1553 0.0025
O ×2 at 0.7839 0.3672 0.8719
O ×2 at 0.8542 0.1171 0.7654
O ×2 at 0.3033 0.0916 0.0867
O ×2 at 0.4387 0.4102 0.1611
O ×2 at 0.4636 0.3500 0.9255
O ×2 at 0.7068 0.3764 0.6841
O ×2 at 0.0480 0.2044 0.8331
O ×2 at 0.0636 0.1483 0.3149
O ×2 at 0.9871 0.4338 0.6426
O ×2 at 0.5552 0.2866 0.5746
O ×2 at 0.8973 0.3678 0.3372
O ×2 at 0.8162 0.0506 0.5564
O ×2 at 0.5240 0.0433 0.5964
O ×2 at 0.0456 0.4509 0.8445
O ×2 at 0.4204 0.4777 0.7294
O ×2 at 0.3745 0.1535 0.2567
O ×2 at 0.2608 0.1426 0.5120
O ×2 at 0.2199 0.3570 0.3951
O ×2 at 0.8676 0.0339 0.9833
Volume 545.1 Å³ per formula unit, formation energy -1.479 eV/atom

PbFe2As2O10
Space group C2/c (No. 15), 120 atoms in the conventional cell
Cell: a = 16.482 Å, b = 7.663 Å, c = 11.586 Å, β = 90.02 °
Fe ×8 at 0.3723 0.1396 0.3753
Fe ×8 at 0.1229 0.3783 0.3626
As ×8 at 0.0397 0.7351 0.5000
As ×8 at 0.2114 0.0016 0.2510
Pb ×4 at 0.5000 0.5031 0.2500
Pb ×4 at 0.2500 0.7500 0.5000
O ×8 at 0.0193 0.2566 0.3804
O ×8 at 0.4793 0.2418 0.3812
O ×8 at 0.0898 0.4601 0.9986
O ×8 at 0.1064 0.8953 0.4983
O ×8 at 0.1519 0.1789 0.2495
O ×8 at 0.3462 0.3211 0.2517
O ×8 at 0.2713 0.0056 0.3693
O ×8 at 0.2263 0.4971 0.3654
O ×8 at 0.1587 0.2564 0.5010
O ×8 at 0.4124 0.9992 0.2505
Volume 182.9 Å³ per formula unit, formation energy -1.332 eV/atom

ZnPb4FeAs4O18
Space group P1 (No. 1), 28 atoms in the conventional cell
Cell: a = 5.781 Å, b = 8.007 Å, c = 8.973 Å, α = 65.22 °, β = 89.61 °, γ = 88.22 °
Zn ×1 at 0.4966 0.0157 0.0048
Fe ×1 at 0.0044 0.0023 0.9899
As ×1 at 0.7344 0.9733 0.6666
As ×1 at 0.2479 0.9972 0.3408
As ×1 at 0.7611 0.4334 0.8433
As ×1 at 0.2461 0.5830 0.1671
Pb ×1 at 0.7630 0.2879 0.2709
Pb ×1 at 0.2456 0.6974 0.7583
Pb ×1 at 0.7553 0.7318 0.3616
Pb ×1 at 0.2936 0.3120 0.5991
O ×1 at 0.7654 0.9176 0.5115
O ×1 at 0.2248 0.1586 0.4100
O ×1 at 0.4951 0.8791 0.7823
O ×1 at 0.0172 0.0116 0.2191
O ×1 at 0.4907 0.0136 0.2310
O ×1 at 0.9884 0.9082 0.7799
O ×1 at 0.7550 0.4972 0.9950
O ×1 at 0.2498 0.5127 0.0123
O ×1 at 0.7673 0.1995 0.9114
O ×1 at 0.2450 0.8153 0.0748
O ×1 at 0.5159 0.5077 0.7253
O ×1 at 0.0160 0.5130 0.2892
O ×1 at 0.4831 0.5155 0.2869
O ×1 at 0.9897 0.5255 0.7169
O ×1 at 0.6883 0.2021 0.6010
O ×1 at 0.2576 0.7803 0.4967
O ×1 at 0.7756 0.8537 0.0701
O ×1 at 0.2272 0.1549 0.8842
Volume 376.9 Å³ per formula unit, formation energy -1.380 eV/atom

Pr4FeRu3As4O4
Space group P-4m2 (No. 115), 16 atoms in the conventional cell
Cell: a = 4.040 Å, c = 16.649 Å
Pr ×2 at 0.5000 0.0000 0.6802
Pr ×2 at 0.5000 0.0000 0.1799
Fe ×1 at 0.5000 0.5000 0.5000
As ×2 at 0.5000 0.0000 0.4216
As ×2 at 0.5000 0.0000 0.9201
Ru ×1 at 0.5000 0.5000 0.0000
Ru ×1 at 0.0000 0.0000 0.5000
Ru ×1 at 0.0000 0.0000 0.0000
O ×2 at 0.5000 0.5000 0.2499
O ×2 at 0.0000 0.0000 0.2503
Volume 271.7 Å³ per formula unit, formation energy -2.008 eV/atom